# Crystal structure (calculated, machine-learned potential, ±0.03 eV/atom)

### KNaMg14O15
Space group Pmm2 (No. 25), 31 atoms in the conventional cell
Cell: a = 4.334 Å, b = 8.643 Å, c = 8.518 Å
K ×1 at 0.0000 0.5000 0.0142
Na ×1 at 0.0000 0.0000 0.0092
Mg ×1 at 0.0000 0.5000 0.5025
Mg ×1 at 0.0000 0.0000 0.4822
Mg ×2 at 0.5000 0.7527 0.9933
Mg ×2 at 0.5000 0.7533 0.5026
Mg ×1 at 0.5000 0.5000 0.7500
Mg ×1 at 0.5000 0.0000 0.7583
Mg ×1 at 0.5000 0.5000 0.2547
Mg ×1 at 0.5000 0.0000 0.2336
Mg ×2 at 0.0000 0.7232 0.7551
Mg ×2 at 0.0000 0.7532 0.2435
O ×1 at 0.0000 0.5000 0.7271
O ×1 at 0.0000 0.5000 0.2822
O ×1 at 0.0000 0.0000 0.2602
O ×2 at 0.5000 0.7590 0.7468
O ×2 at 0.5000 0.7527 0.2502
O ×1 at 0.5000 0.5000 0.9853
O ×1 at 0.5000 0.0000 0.9882
O ×1 at 0.5000 0.5000 0.5045
O ×1 at 0.5000 0.0000 0.5178
O ×2 at 0.0000 0.7657 0.9843
O ×2 at 0.0000 0.7660 0.5141
Volume 319.1 Å³ per formula unit, formation energy −2.695 eV/atom